Mixtures of solids and their lowest-energy products at 0 K (computed)

2 Tl2S + B2S3 = Tl3BS3 + TlBS2   -0.48 ± 0.3 eV
3 SnI4 + 4 Tb = 3 Sn + 4 TbI3   -17.67 ± 0.4 eV
18 AsCl5 + 15 U = 8 As + 10 AsCl3 + 15 UCl4   -130.48 ± 0.8 eV
PrCl3 + 2 Y = Pr + Y2Cl3   -0.05 ± 0.12 eV
7 Lu2Te3 + 14 Ho = 14 HoTe + Lu11Te4 + 3 LuTe   -7.16 ± 1.5 eV
HgCl2 + Zn = Hg + ZnCl2   -1.97 ± 0.08 eV
Zr3N4 + CeN: no products of lower energy found
CCl3 + LaCl3: no products of lower energy found

---

E2TlSbCl6 in Fm-3m (No. 225): E = K, Rb and Cs (±0.03 eV per atom)

compound    a (Å)   volume per formula unit (Å³)  formation energy (eV per formula unit)
K2TlSbCl6   11.104  342.3                         -14.07
Rb2TlSbCl6  11.114  343.2                         -14.68
Cs2TlSbCl6  11.150  346.6                         -15.48

---

Crystal structures of TlSb (±1.3 kJ/mol)

a) Pm-3m, 54.6 Å³ per formula unit, relative energy 7.3 kJ/mol; a = 3.795 Å
   Tl (0.500, 0.500, 0.500): 8 Sb at 3.29 Å
   Sb (0.000, 0.000, 0.000): 8 Tl at 3.29 Å
b) F-43m, 70.3 Å³ per formula unit, relative energy 0.0 kJ/mol; a = 6.551 Å
   Tl (0.000, 0.000, 0.500): 4 Sb at 2.84 Å
   Sb (0.250, 0.250, 0.250): 4 Tl at 2.84 Å

---

Crystal structures of TlSbS2 (±0.6 kcal/mol)

A) P-1, 104.0 Å³ per formula unit, energy above the lowest 0.0 kcal/mol
   Tl: 6 S at 2.99–3.47 Å
   Tl: 7 S at 3.07–3.57 Å
   Sb: 4 S at 2.41–2.91 Å
   Sb: 4 S at 2.42–2.77 Å
   S: 2 Sb at 2.42–2.77 Å, 3 Tl at 3.07–3.20 Å
   S: 2 Sb at 2.46–2.61 Å, 3 Tl at 3.09–3.57 Å
   S: 2 Sb at 2.46–2.71 Å, 3 Tl at 2.99–3.46 Å
   S: 2 Sb at 2.41–2.91 Å, 4 Tl at 3.02–3.47 Å

B) Pm, 105.3 Å³ per formula unit, energy above the lowest 4.4 kcal/mol
   Tl: 6 S at 3.01–3.41 Å
   Sb: 3 S at 2.35–2.56 Å
   S: 2 Sb at 2.56 Å, 2 Tl at 3.20–3.41 Å
   S: 1 Sb at 2.35 Å, 4 Tl at 3.01–3.09 Å

C) P-1, 104.8 Å³ per formula unit, energy above the lowest 1.7 kcal/mol
   Tl: 6 S at 3.04–3.44 Å
   Sb: 4 S at 2.42–2.91 Å
   S: 2 Sb at 2.42–2.91 Å, 3 Tl at 3.05–3.18 Å
   S: 2 Sb at 2.46–2.60 Å, 3 Tl at 3.04–3.44 Å

D) P-1, 104.6 Å³ per formula unit, energy above the lowest 1.7 kcal/mol
   Tl: 6 S at 3.04–3.43 Å
   Sb: 4 S at 2.42–2.90 Å
   S: 2 Sb at 2.46–2.60 Å, 3 Tl at 3.04–3.43 Å
   S: 2 Sb at 2.42–2.90 Å, 3 Tl at 3.06–3.18 Å

---

Crystal structures of TlSbO3 (±3 kJ/mol)

A) R-3, 86.4 Å³ per formula unit, energy above the lowest 0.1 kJ/mol; a = 5.296 Å, c = 21.348 Å
   Tl (0.667, 0.333, 0.711): 3 O at 2.52 Å
   Sb (0.333, 0.667, 0.833): 6 O at 1.99 Å
   O (0.286, 0.334, 0.885): 2 Sb at 1.99 Å, 1 Tl at 2.52 Å

B) P-1, 87.5 Å³ per formula unit, energy above the lowest 313.5 kJ/mol; a = 5.876 Å, b = 5.941 Å, c = 6.279 Å, α = 63.8 °, β = 72.2 °, γ = 64.0 °
   Tl (0.392, 0.379, 0.834): 7 O at 2.59–3.11 Å
   Sb (0.098, 0.095, 0.650): 4 O at 1.95–2.18 Å
   O (0.091, 0.571, 0.233): 1 O at 1.48 Å, 1 Sb at 2.14 Å, 3 Tl at 2.86–3.07 Å
   O (0.788, 0.192, 0.525): 2 Sb at 1.95–2.18 Å, 2 Tl at 2.59–2.70 Å
   O (0.719, 0.681, 0.631): 1 O at 1.48 Å, 1 Sb at 2.02 Å, 2 Tl at 2.84–3.11 Å

C) P-31c, 86.6 Å³ per formula unit, energy above the lowest 0.1 kJ/mol; a = 5.296 Å, c = 14.252 Å
   Tl (0.667, 0.333, 0.934): 3 O at 2.52 Å
   Sb (0.667, 0.333, 0.250): 6 O at 1.99 Å
   Sb (0.000, 0.000, 0.250): 6 O at 1.99 Å
   O (0.286, 0.333, 0.827): 2 Sb at 1.99 Å, 1 Tl at 2.52 Å

D) P6_322, 86.3 Å³ per formula unit, energy above the lowest 0.0 kJ/mol; a = 5.296 Å, c = 14.212 Å
   Tl (0.333, 0.667, 0.566): 3 O at 2.52 Å
   Sb (0.667, 0.333, 0.750): 6 O at 1.99 Å
   Sb (0.000, 0.000, 0.750): 6 O at 1.99 Å
   O (0.047, 0.713, 0.328): 2 Sb at 1.99 Å, 1 Tl at 2.52 Å

---

Crystal structures of TlSbSe2 (±0.6 kcal/mol)

1) Cm, 108.5 Å³ per formula unit, relative energy 21.3 kcal/mol
   Tl: 1 Sb at 3.04 Å, 6 Se at 3.10–3.52 Å
   Sb: 2 Se at 2.58 Å, 1 Tl at 3.04 Å
   Se: 1 Sb at 2.58 Å, 3 Tl at 3.10–3.52 Å
2) Pmmm, 101.5 Å³ per formula unit, relative energy 28.9 kcal/mol
   Tl: 4 Se at 2.94 Å
   Sb: 4 Se at 2.94 Å
   Se: 4 Tl at 2.94 Å
   Se: 4 Sb at 2.94 Å
3) P2_1, 108.1 Å³ per formula unit, relative energy 0.0 kcal/mol
   Tl: 7 Se at 3.06–3.59 Å
   Tl: 7 Se at 2.98–3.59 Å
   Sb: 5 Se at 2.58–3.03 Å
   Sb: 5 Se at 2.59–2.99 Å
   Se: 3 Sb at 2.58–3.03 Å, 4 Tl at 3.19–3.59 Å
   Se: 3 Sb at 2.59–2.99 Å, 2 Tl at 3.19 Å
   Se: 2 Sb at 2.77 Å, 5 Tl at 2.98–3.59 Å
   Se: 2 Sb at 2.75 Å, 3 Tl at 3.06–3.28 Å